# Mixtures of solids and their lowest-energy products at 0 K (calculated)

PmI3 + Fe: no products of lower energy found

AgF + VF5: no products of lower energy found

3 PbS2 + 2 U → Pb + PbS + PbU2S5
Formation energies (kcal/mol): PbS2 -21.2; U 0.0; Pb 0.0; PbS -22.8; PbU2S5 -276.9.
ΔE = 1×(0.0) + 1×(-22.8) + 1×(-276.9) − 3×(-21.2) − 2×(0.0) ≈ -236 ± 20 kcal/mol


Lu2Se3 + Cu: no products of lower energy found

RbCl + Pr: no products of lower energy found

2 SbBr3 + 3 Eu → 2 Sb + 3 EuBr2
Formation energies (eV): SbBr3 -2.603; Eu 0.000; Sb 0.000; EuBr2 -7.249.
ΔE = 2×(0.000) + 3×(-7.249) − 2×(-2.603) − 3×(0.000) ≈ -16.54 ± 0.2 eV


K2Te + Gd2Te3 -> 2 KGdTe2   −1.14 ± 0.2 eV
Pm2O3 + Na2O: no products of lower energy found
Yb2Se3 + Cd -> CdSe + 2 YbSe   −0.42 ± 0.2 eV
TlCl + Rh: no products of lower energy found